## Crystal structure (calculated, from a machine-learned potential, ±1.2 kcal/mol per atom)

### Cs2RbK
Space group C2 (No. 5), 8 atoms in the conventional cell
Cell: a = 11.197 Å, b = 11.597 Å, c = 7.925 Å, β = 134.72 °
Cs ×2 at 0.0000 0.7505 0.0000; neighbours 4 K at 4.90–4.93 Å, 4 Rb at 4.91 Å, 6 Cs at 5.60–5.80 Å
Cs ×2 at 0.5000 0.7507 0.0000; neighbours 4 Rb at 4.90–4.93 Å, 4 K at 4.91 Å, 6 Cs at 5.60–5.80 Å
K ×2 at 0.0000 0.9993 0.5000; neighbours 8 Cs at 4.90–4.93 Å
Rb ×2 at 0.5000 0.9990 0.5000; neighbours 8 Cs at 4.90–4.93 Å
Volume 365.6 Å³ per formula unit, formation energy 0 kcal/mol